Ag3Hg polymorphs (calculated, ±0.6 kcal/mol)

1) Pm-3m, 70.0 Å³ per formula unit, energy above the lowest 0.0 kcal/mol; a = 4.122 Å
   Ag (0.500, 0.000, 0.500): 8 Ag at 2.91 Å, 4 Hg at 2.91 Å
   Hg (0.000, 0.000, 0.000): 12 Ag at 2.91 Å
2) P6_3/mmc, 70.0 Å³ per formula unit, energy above the lowest 0.1 kcal/mol; a = 5.820 Å, c = 4.774 Å
   Ag (0.330, 0.165, 0.750): 8 Ag at 2.88–2.94 Å, 4 Hg at 2.91–2.93 Å
   Hg (0.667, 0.333, 0.250): 12 Ag at 2.91–2.93 Å

* * *

Ag3InF6 polymorphs (±1.5 kcal/mol)

1) P2_1/c, 149.1 Å³ per formula unit, relative energy 0.0 kcal/mol; a = 5.833 Å, b = 6.095 Å, c = 10.088 Å, β = 123.8 °
   In (0.500, 0.500, 0.000): 6 F at 2.06 Å
   Ag (0.000, 0.500, 0.500): 6 F at 2.35–2.49 Å
   Ag (0.779, 0.943, 0.258): 5 F at 2.37–2.63 Å
   F (0.751, 0.226, 0.087): 1 In at 2.07 Å, 3 Ag at 2.37–2.63 Å
   F (0.596, 0.579, 0.225): 1 In at 2.07 Å, 3 Ag at 2.40–2.49 Å
   F (0.840, 0.675, 0.049): 1 In at 2.06 Å, 2 Ag at 2.35–2.43 Å
2) P-1, 152.5 Å³ per formula unit, relative energy 2.3 kcal/mol; a = 5.920 Å, b = 5.921 Å, c = 5.937 Å, α = 61.6 °, β = 61.7 °, γ = 61.6 °
   In (0.000, 0.000, 0.000): 6 F at 2.06 Å
   Ag (0.238, 0.237, 0.237): 3 F at 2.32 Å
   Ag (0.500, 0.500, 0.500): 6 F at 2.43 Å
   F (0.653, 0.207, 0.892): 1 In at 2.06 Å, 2 Ag at 2.33–2.43 Å
   F (0.108, 0.347, 0.797): 1 In at 2.06 Å, 2 Ag at 2.33–2.43 Å
   F (0.206, 0.894, 0.652): 1 In at 2.06 Å, 2 Ag at 2.32–2.44 Å

* * *

Ag3MgAs2O8 polymorphs (±7 meV/atom)

1) P1, 217.8 Å³ per formula unit, energy above the lowest 19 meV/atom; a = 5.683 Å, b = 6.156 Å, c = 6.289 Å, α = 97.2 °, β = 93.9 °, γ = 90.5 °
   Mg: 4 O at 1.91–2.07 Å
   Ag: 2 to 5 O at 2.09–2.69 Å
   As: 4 O at 1.67–1.72 Å
   O: 1 As at 1.67–1.72 Å, 0 to 1 Mg at 1.91–2.07 Å, 1 to 2 Ag at 2.09–2.69 Å

2) P1, 216.2 Å³ per formula unit, energy above the lowest 0 meV/atom; a = 5.554 Å, b = 5.660 Å, c = 6.931 Å, α = 94.1 °, β = 95.1 °, γ = 92.2 °
   Mg: 5 O at 1.98–2.11 Å
   Ag: 4 O at 2.08–2.56 Å
   As: 4 O at 1.66–1.72 Å
   O: 1 As at 1.66–1.72 Å, 0 to 1 Mg at 1.98–2.11 Å, 0 to 3 Ag at 2.08–2.56 Å

* * *

Ag3RuO4 polymorphs

A) P4_122, 104.7 Å³ per formula unit, energy above the lowest 0 meV/atom; a = 7.008 Å, c = 8.525 Å
   Ag: 2 to 6 O at 2.14–2.56 Å
   Ru: 6 O at 1.91–2.00 Å
   O: 1 to 2 Ru at 1.91–2.00 Å, 2 to 4 Ag at 2.14–2.56 Å
B) C2/c, 102.9 Å³ per formula unit, energy above the lowest 5 meV/atom; a = 13.647 Å, b = 11.131 Å, c = 12.543 Å, β = 120.2 °
   Ag: 2 to 6 O at 2.12–2.72 Å
   Ru: 6 O at 1.85–2.10 Å
   O: 1 to 3 Ru at 1.85–2.10 Å, 2 to 5 Ag at 2.12–2.72 Å